# Crystal structures (computed, from a machine-learned potential, ±0.7 kcal/mol per atom)

### PrEuMnWO6
Space group F-43m (No. 216), 40 atoms in the conventional cell
Cell: a = 7.966 Å
Pr ×4 at 0.0000 0.0000 0.0000; neighbours 12 O at 2.82 Å
Eu ×4 at 0.5000 0.5000 0.5000; neighbours 12 O at 2.82 Å
Mn ×4 at 0.7500 0.2500 0.7500; neighbours 6 O at 2.06 Å
W ×4 at 0.7500 0.7500 0.7500; neighbours 6 O at 1.93 Å
O ×24 at 0.5080 0.7500 0.7500; neighbours 1 W at 1.93 Å, 1 Mn at 2.06 Å, 2 Eu at 2.82 Å, 2 Pr at 2.82 Å
Volume 126.4 Å³ per formula unit, formation energy −626 kcal/mol
Same arrangement of atoms: NaSrFeBiO6, KSrCeWO6, NaSrBiSnO6, NiNdEuSbO6

---

### PrEuMnZrO6
Space group P1 (No. 1), 10 atoms in the conventional cell
Cell: a = 5.523 Å, b = 5.578 Å, c = 5.650 Å, α = 118.23 °, β = 119.16 °, γ = 90.10 °
Pr ×1 at 0.2665 0.7725 0.5092; neighbours 12 O at 2.28–3.35 Å
Eu ×1 at 0.7500 0.2340 0.4929; neighbours 12 O at 2.41–3.26 Å
Zr ×1 at 0.5027 0.5002 0.0024; neighbours 6 O at 2.04–2.10 Å
Mn ×1 at 0.0001 0.9954 0.9965; neighbours 6 O at 1.92–2.27 Å
O ×1 at 0.1953 0.1738 0.8865; neighbours 1 Mn at 1.94 Å, 1 Zr at 2.10 Å, 2 Pr at 2.45–3.35 Å, 2 Eu at 2.55–3.15 Å
O ×1 at 0.8206 0.8049 0.1097; neighbours 1 Mn at 1.94 Å, 1 Zr at 2.08 Å, 2 Pr at 2.48–3.20 Å, 2 Eu at 2.55–3.26 Å
O ×1 at 0.7045 0.1864 0.9041; neighbours 1 Mn at 1.94 Å, 1 Zr at 2.08 Å, 2 Pr at 2.45–3.33 Å, 2 Eu at 2.58–3.09 Å
O ×1 at 0.2864 0.8039 0.0972; neighbours 1 Mn at 1.92 Å, 1 Zr at 2.09 Å, 2 Pr at 2.47–3.19 Å, 2 Eu at 2.58–3.22 Å
O ×1 at 0.2578 0.3683 0.5181; neighbours 1 Zr at 2.08 Å, 1 Mn at 2.27 Å, 2 Pr at 2.28–3.30 Å, 2 Eu at 2.82–2.87 Å
O ×1 at 0.7159 0.6606 0.4835; neighbours 1 Zr at 2.04 Å, 1 Mn at 2.19 Å, 2 Eu at 2.41–3.18 Å, 2 Pr at 2.62–3.02 Å
Volume 127.7 Å³ per formula unit, formation energy −754 kcal/mol

---

### Eu2MnRhO6
Space group P-1 (No. 2), 20 atoms in the conventional cell
Cell: a = 5.371 Å, b = 5.735 Å, c = 7.471 Å, α = 89.72 °, β = 88.62 °, γ = 87.03 °
Eu ×2 at 0.5121 0.5719 0.7508; neighbours 9 O at 2.29–3.23 Å
Eu ×2 at 0.9736 0.0735 0.7489; neighbours 9 O at 2.29–3.23 Å
Mn ×1 at 0.0000 0.5000 0.0000; neighbours 6 O at 1.90–2.15 Å
Mn ×1 at 0.5000 0.0000 0.5000; neighbours 6 O at 1.92–2.14 Å
Rh ×1 at 0.0000 0.5000 0.5000; neighbours 6 O at 2.03–2.06 Å
Rh ×1 at 0.5000 0.0000 0.0000; neighbours 6 O at 2.03–2.06 Å
O ×2 at 0.8177 0.7962 0.9427; neighbours 1 Mn at 1.97 Å, 1 Rh at 2.06 Å, 3 Eu at 2.32–2.71 Å
O ×2 at 0.6942 0.3091 0.5519; neighbours 1 Rh at 2.05 Å, 1 Mn at 2.14 Å, 3 Eu at 2.29–2.61 Å
O ×2 at 0.1946 0.1876 0.4494; neighbours 1 Mn at 1.96 Å, 1 Rh at 2.06 Å, 3 Eu at 2.34–2.60 Å
O ×2 at 0.3173 0.7006 0.0523; neighbours 1 Rh at 2.05 Å, 1 Mn at 2.15 Å, 3 Eu at 2.31–2.56 Å
O ×2 at 0.3901 0.9660 0.7440; neighbours 1 Mn at 1.92 Å, 1 Rh at 2.03 Å, 3 Eu at 2.29–3.23 Å
O ×2 at 0.1080 0.4577 0.7572; neighbours 1 Mn at 1.90 Å, 1 Rh at 2.03 Å, 3 Eu at 2.30–3.23 Å
Volume 114.9 Å³ per formula unit, formation energy −579 kcal/mol